Crystal structures (calculated, machine-learned potential, ±0.05 eV per atom)

O2
Space group P6_3/mmc (No. 194), 4 atoms in the conventional cell
Cell: a = 3.228 Å, c = 7.418 Å
O ×4 at 0.3333 0.6667 0.3314; neighbours 1 O at 1.21 Å
Volume 33.5 Å³ per formula unit, formation energy -0.12 eV per formula unit

Ba2Cu4ErO8
Space group Cmmm (No. 65), 30 atoms in the conventional cell
Cell: a = 3.851 Å, b = 27.035 Å, c = 3.821 Å
Ba ×4 at 0.5000 0.3653 0.5000; neighbours 10 O at 2.73–2.96 Å
Er ×2 at 0.0000 0.0000 0.5000; neighbours 8 O at 2.37 Å
Cu ×4 at 0.0000 0.4392 0.0000; neighbours 5 O at 1.93–2.28 Å
Cu ×4 at 0.0000 0.2871 0.0000; neighbours 4 O at 1.83–1.93 Å
O ×4 at 0.5000 0.2822 0.0000; neighbours 3 Cu at 1.87–1.93 Å, 2 Ba at 2.95 Å
O ×4 at 0.5000 0.4483 0.0000; neighbours 2 Cu at 1.94 Å, 2 Er at 2.37 Å, 2 Ba at 2.95 Å
O ×4 at 0.0000 0.4483 0.5000; neighbours 2 Cu at 1.93 Å, 2 Er at 2.38 Å, 2 Ba at 2.96 Å
O ×4 at 0.0000 0.3548 0.0000; neighbours 2 Cu at 1.83–2.28 Å, 4 Ba at 2.73 Å
Volume 198.9 Å³ per formula unit, formation energy -29.18 eV per formula unit

Au12ZnIn3
Space group Pmm2 (No. 25), 16 atoms in the conventional cell
Cell: a = 4.708 Å, b = 11.520 Å, c = 5.056 Å
Zn ×1 at 0.0000 0.5000 0.3306; neighbours 12 Au at 2.80–2.91 Å
In ×1 at 0.0000 0.0000 0.3337; neighbours 12 Au at 2.88–2.96 Å
In ×2 at 0.5000 0.2521 0.6676; neighbours 12 Au at 2.86–2.93 Å
Au ×1 at 0.5000 0.5000 0.6544; neighbours 8 Au at 2.83–2.94 Å, 2 In at 2.86 Å, 2 Zn at 2.87 Å
Au ×1 at 0.5000 0.0000 0.6630; neighbours 4 In at 2.88–2.90 Å, 8 Au at 2.90–2.92 Å
Au ×2 at 0.0000 0.2567 0.3374; neighbours 1 Zn at 2.80 Å, 8 Au at 2.88–2.94 Å, 3 In at 2.89–2.96 Å
Au ×2 at 0.0000 0.6215 0.8363; neighbours 8 Au at 2.80–2.90 Å, 2 Zn at 2.86–2.91 Å, 2 In at 2.90 Å
Au ×2 at 0.0000 0.1277 0.8367; neighbours 8 Au at 2.88–2.94 Å, 4 In at 2.89–2.94 Å
Au ×2 at 0.5000 0.6208 0.1660; neighbours 8 Au at 2.78–2.94 Å, 2 Zn at 2.86 Å, 2 In at 2.91 Å
Au ×2 at 0.5000 0.1258 0.1655; neighbours 8 Au at 2.88–2.93 Å, 4 In at 2.89–2.93 Å
Volume 274.2 Å³ per formula unit, formation energy -2.37 eV per formula unit

SrCa7Mn8O21
Space group P1 (No. 1), 148 atoms in the conventional cell
Cell: a = 10.735 Å, b = 10.751 Å, c = 15.132 Å, α = 90.27 °, β = 90.25 °, γ = 90.69 °
Sr: neighbours 8 to 11 O at 2.40–3.35 Å
Ca: neighbours 6 to 12 O at 2.22–3.14 Å
Mn: neighbours 4 to 6 O at 1.79–2.31 Å
O: neighbours 2 Mn at 1.79–2.31 Å, 1 to 4 Ca at 2.22–3.14 Å, 0 to 3 Sr at 2.40–3.35 Å
Volume 436.5 Å³ per formula unit, formation energy -94.14 eV per formula unit

ZnLaFeMoO6
Space group Pc (No. 7), 20 atoms in the conventional cell
Cell: a = 5.397 Å, b = 5.690 Å, c = 9.378 Å, β = 124.88 °
La ×2 at 0.2318 0.6946 0.2484; neighbours 10 O at 2.39–3.40 Å
Zn ×2 at 0.7316 0.3419 0.2471; neighbours 4 O at 1.96–2.30 Å
Fe ×2 at 0.9971 0.7720 0.5016; neighbours 6 O at 1.90–2.24 Å
Mo ×2 at 0.4988 0.7776 0.9985; neighbours 6 O at 1.88–2.15 Å
O ×2 at 0.3828 0.7239 0.7542; neighbours 1 Zn at 1.96 Å, 1 Mo at 2.02 Å, 1 Fe at 2.09 Å, 2 La at 2.51–3.40 Å
O ×2 at 0.1400 0.5642 0.9440; neighbours 1 Zn at 1.97 Å, 1 Mo at 2.09 Å, 1 Fe at 2.24 Å, 2 La at 2.61–2.71 Å
O ×2 at 0.7402 0.5460 0.5496; neighbours 1 Zn at 1.98 Å, 1 Fe at 2.12 Å, 1 Mo at 2.15 Å, 2 La at 2.59–2.71 Å
O ×2 at 0.6701 0.2588 0.7470; neighbours 1 Mo at 1.97 Å, 1 Fe at 2.01 Å, 1 Zn at 2.30 Å, 2 La at 2.39–3.04 Å
O ×2 at 0.8420 0.0384 0.5479; neighbours 1 Fe at 1.90 Å, 1 Mo at 1.94 Å, 1 La at 2.40 Å
O ×2 at 0.2655 0.0452 0.9616; neighbours 1 Mo at 1.88 Å, 1 Fe at 1.99 Å, 1 La at 2.41 Å
Volume 118.1 Å³ per formula unit, formation energy -22.64 eV per formula unit

IrMoO6
Space group P2_1 (No. 4), 16 atoms in the conventional cell
Cell: a = 5.027 Å, b = 5.218 Å, c = 7.341 Å, β = 90.38 °
Mo ×2 at 0.2620 0.9962 0.2278; neighbours 6 O at 1.80–2.03 Å
Ir ×2 at 0.2366 0.9989 0.7344; neighbours 6 O at 1.82–1.97 Å
O ×2 at 0.3446 0.9817 0.4989; neighbours 1 Ir at 1.82 Å, 1 Mo at 2.03 Å
O ×2 at 0.4575 0.7024 0.2029; neighbours 1 Mo at 1.83 Å, 1 Ir at 1.92 Å
O ×2 at 0.4400 0.7012 0.7939; neighbours 1 Mo at 1.85 Å, 1 Ir at 1.91 Å
O ×2 at 0.8521 0.5164 0.0045; neighbours 1 Mo at 1.80 Å, 1 Ir at 1.97 Å
O ×2 at 0.9337 0.8009 0.6973; neighbours 1 Ir at 1.86 Å, 1 Mo at 1.95 Å
O ×2 at 0.9552 0.8022 0.3034; neighbours 1 Ir at 1.87 Å, 1 Mo at 1.93 Å
Volume 96.3 Å³ per formula unit, formation energy -8.70 eV per formula unit

Crystal structure

V2CrRu
Space group Fm-3m (No. 225), 16 atoms in the conventional cell
Cell: a = 5.920 Å
V ×8; neighbours 4 Ru at 2.56 Å, 4 Cr at 2.56 Å, 6 V at 2.96 Å
Cr ×4; neighbours 8 V at 2.56 Å, 6 Ru at 2.96 Å
Ru ×4; neighbours 8 V at 2.56 Å, 6 Cr at 2.96 Å
Volume 51.9 Å³ per formula unit, formation energy -1.08 eV per formula unit